NaTiF4 polymorphs (computed, ±4 kJ/mol)

A) P2_1/c, 79.7 Å³ per formula unit, energy above the lowest 8.2 kJ/mol; a = 8.084 Å, b = 5.299 Å, c = 7.590 Å, β = 101.5 °
   Na (0.125, 0.788, 0.390): 6 F at 2.23–2.58 Å
   Ti (0.324, 0.259, 0.198): 6 F at 1.86–2.04 Å
   F (0.183, 0.513, 0.617): 1 Ti at 1.86 Å, 2 Na at 2.23–2.46 Å
   F (0.126, 0.025, 0.688): 1 Ti at 1.96 Å, 3 Na at 2.23–2.58 Å
   F (0.322, 0.127, 0.447): 2 Ti at 2.00–2.02 Å, 1 Na at 2.39 Å
   F (0.466, 0.541, 0.296): 2 Ti at 1.94–2.04 Å

B) Pbcn, 78.3 Å³ per formula unit, energy above the lowest 0.0 kJ/mol; a = 4.935 Å, b = 5.764 Å, c = 11.004 Å
   Na (0.500, 0.500, 0.500): 6 F at 2.22–2.41 Å
   Ti (0.500, 0.833, 0.250): 6 F at 1.88–2.04 Å
   F (0.324, 0.812, 0.099): 1 Ti at 1.88 Å, 2 Na at 2.22–2.28 Å
   F (0.745, 0.576, 0.185): 2 Ti at 2.01–2.04 Å, 1 Na at 2.41 Å